Mixtures of solids and their lowest-energy products at 0 K (calculated)

2 UO3 + Np ⟶ NpO2 + 2 UO2   -7.87 ± 0.18 eV
As2O3 + 3 Be ⟶ 2 As + 3 BeO   -12.09 ± 0.16 eV
Pm2S3 + Cr: no products of lower energy found
TiCl4 + FeCl2: no products of lower energy found
3 MgI2 + 5 Lu ⟶ 2 LuI3 + 3 MgLu   -0.53 ± 0.3 eV
PbI2 + Tc: no products of lower energy found
3 Nb2O5 + 10 Tb ⟶ 6 Nb + 5 Tb2O3   -36.70 ± 0.6 eV
HgBr2 + Be ⟶ Hg + BeBr2   -1.99 ± 0.08 eV
ZnCl2 + Pd: no products of lower energy found
NaCl + RbCl: no products of lower energy found

* * *

TmBr3 + Ni: no products of lower energy found
CdTe + Ni: no products of lower energy found
2 BiI3 + 3 CsI -> Cs3Bi2I9   -0.60 ± 0.1 eV
AcBr3 + Bi: no products of lower energy found